MMg14Zr, M = Li, Na and Rb, space group P-6m2 (No. 187) (calculated, ±0.05 eV/atom)

{"compound": "LiMg14Zr", "a (Å)": "6.393", "c (Å)": "10.100", "volume per formula unit (Å³)": "357.5", "M–Mg distance (Å)": "3.10", "formation energy from the elements (eV/atom)": "0.011"}
{"compound": "NaMg14Zr", "a (Å)": "6.451", "c (Å)": "10.209", "volume per formula unit (Å³)": "368.0", "M–Mg distance (Å)": "3.19", "formation energy from the elements (eV/atom)": "0.044"}
{"compound": "RbMg14Zr", "a (Å)": "6.596", "c (Å)": "10.441", "volume per formula unit (Å³)": "393.3", "M–Mg distance (Å)": "3.30", "formation energy from the elements (eV/atom)": "0.153"}

* * *

Mg14ZrJ, J = V, Fe, Co and Ni, space group P-6m2 (No. 187) (±1.2 kcal/mol per atom)

| compound | a (Å) | c (Å) | volume per formula unit (Å³) | J–Mg distance (Å) | energy of formation (kcal/mol) |
| --- | --- | --- | --- | --- | --- |
| Mg14ZrV | 6.356 | 10.033 | 351.0 | 3.04 | 39 |
| Mg14ZrFe | 6.325 | 9.982 | 345.8 | 2.99 | 35 |
| Mg14ZrCo | 6.311 | 9.932 | 342.6 | 2.95 | 30 |
| Mg14ZrNi | 6.291 | 9.933 | 340.5 | 2.93 | 16 |

* * *

Mg14ZrE, E = V, Mn, Fe and Co, space group Amm2 (No. 38) (±0.05 eV per atom)

Mg14ZrV: a 10.147 Å; b 6.230 Å; c 11.111 Å; volume per formula unit 351.2 Å³; E–Mg distance 2.99 Å; formation energy from the elements 1.45 eV per formula unit. Mg14ZrMn: a 10.135 Å; b 6.285 Å; c 11.088 Å; volume per formula unit 353.2 Å³; E–Mg distance 3.04 Å; formation energy from the elements 0.70 eV per formula unit. Mg14ZrFe: a 10.075 Å; b 6.178 Å; c 11.110 Å; volume per formula unit 345.7 Å³; E–Mg distance 2.91 Å; formation energy from the elements 1.32 eV per formula unit. Mg14ZrCo: a 10.030 Å; b 6.121 Å; c 11.128 Å; volume per formula unit 341.6 Å³; E–Mg distance 2.82 Å; formation energy from the elements 1.07 eV per formula unit.

* * *

Mg15L, L = Cr, Mo and W, space group P-6m2 (No. 187) (±1.2 kcal/mol per atom)

compound,a (Å),c (Å),volume per formula unit (Å³),L–Mg distance (Å),formation energy (kcal/mol)
Mg15Cr,6.325,10.198,353.4,3.07,23
Mg15Mo,6.283,10.072,344.4,2.97,40
Mg15W,6.265,10.092,343.0,2.97,57

* * *

ZMg2, Z = Ca, Sr and Ba, space group P6_3/mmc (No. 194) (±0.05 eV/atom)

compound: CaMg2, SrMg2, BaMg2
a (Å): 6.221, 6.440, 6.616
c (Å): 10.091, 10.373, 10.478
volume per formula unit (Å³): 84.5, 93.1, 99.3
energy of formation (eV/atom): -0.117, -0.113, -0.115

* * *

Mg2J, J = La, Ce, Eu, Tb, Dy, Ho, Er and Tm, space group P6_3/mmc (No. 194)

compound,a (Å),c (Å),volume per formula unit (Å³),J–Mg distance (Å),energy of formation (eV/atom)
Mg2La,6.220,9.999,83.7,3.61,-0.135
Mg2Ce,6.168,9.899,81.5,3.57,-0.104
Mg2Eu,6.339,10.231,89.0,3.66,-0.132
Mg2Tb,6.039,9.768,77.1,3.50,-0.096
Mg2Dy,6.020,9.750,76.5,3.49,-0.097
Mg2Ho,6.003,9.730,75.9,3.49,-0.096
Mg2Er,5.991,9.707,75.4,3.48,-0.088
Mg2Tm,5.991,9.706,75.4,3.48,-0.083